## Crystal structures (computed, machine-learned potential, ±5 kJ/mol per atom)

LiNdTi4O12
Space group P4/mmm (No. 123), 18 atoms in the conventional cell
Cell: a = 5.337 Å, c = 7.885 Å
Li ×1 at 0.0000 0.0000 0.5000
Nd ×1 at 0.5000 0.5000 0.0000; neighbours 12 O at 2.58–2.67 Å
Ti ×4 at 0.5000 0.0000 0.7334; neighbours 6 O at 1.84–2.10 Å
O ×8 at 0.7437 0.7437 0.7714; neighbours 2 Ti at 1.91 Å, 1 Nd at 2.58 Å
O ×2 at 0.5000 0.0000 0.5000; neighbours 2 Ti at 1.84 Å
O ×2 at 0.5000 0.0000 0.0000; neighbours 2 Ti at 2.10 Å, 2 Nd at 2.67 Å
Volume 224.6 Å³ per formula unit, formation energy -4464 kJ/mol

---

Cs2UF7
Space group P2_1/c (No. 14), 40 atoms in the conventional cell
Cell: a = 6.514 Å, b = 13.970 Å, c = 9.245 Å, β = 90.43 °
Cs ×4 at 0.2732 0.2244 0.9385; neighbours 9 F at 2.99–3.17 Å
Cs ×4 at 0.7307 0.0636 0.6778; neighbours 10 F at 2.98–3.70 Å
U ×4 at 0.7822 0.3796 0.7105; neighbours 7 F at 2.09–2.20 Å
F ×4 at 0.0431 0.7507 0.8055; neighbours 1 U at 2.14 Å, 3 Cs at 3.00–3.17 Å
F ×4 at 0.6690 0.1118 0.9989; neighbours 1 U at 2.09 Å, 2 Cs at 3.07 Å
F ×4 at 0.5601 0.2613 0.6940; neighbours 1 U at 2.20 Å, 3 Cs at 2.98–3.01 Å
F ×4 at 0.5505 0.3961 0.8761; neighbours 1 U at 2.17 Å, 3 Cs at 3.01–3.07 Å
F ×4 at 0.9436 0.9262 0.8835; neighbours 1 U at 2.10 Å, 2 Cs at 3.03 Å
F ×4 at 0.2750 0.0279 0.7838; neighbours 1 U at 2.11 Å, 3 Cs at 3.10–3.70 Å
F ×4 at 0.9604 0.3905 0.9015; neighbours 1 U at 2.11 Å, 3 Cs at 3.04–3.23 Å
Volume 210.3 Å³ per formula unit, formation energy -3395 kJ/mol

---

BaLu2F8
Space group Pnma (No. 62), 88 atoms in the conventional cell
Cell: a = 6.861 Å, b = 8.042 Å, c = 21.728 Å
Ba ×4 at 0.1025 0.2500 0.1354; neighbours 11 F at 2.64–3.24 Å
Ba ×4 at 0.2898 0.2500 0.6207; neighbours 12 F at 2.61–3.05 Å
Lu ×8 at 0.3415 0.0193 0.7856; neighbours 8 F at 2.16–2.49 Å
Lu ×8 at 0.2557 0.0208 0.9720; neighbours 8 F at 2.17–2.26 Å
F ×4 at 0.1638 0.2500 0.2663; neighbours 2 Lu at 2.21 Å, 1 Ba at 2.87 Å
F ×4 at 0.1654 0.2500 0.9238; neighbours 2 Lu at 2.21 Å, 1 Ba at 2.75 Å
F ×8 at 0.0200 0.0235 0.7996; neighbours 2 Lu at 2.22 Å, 2 Ba at 2.74–2.97 Å
F ×8 at 0.0595 0.0650 0.5499; neighbours 2 Lu at 2.17–2.22 Å, 1 Ba at 2.66 Å
F ×4 at 0.3046 0.2500 0.0288; neighbours 2 Lu at 2.24 Å, 1 Ba at 2.70 Å
F ×4 at 0.8056 0.2500 0.0194; neighbours 2 Lu at 2.23 Å, 2 Ba at 3.05–3.24 Å
F ×4 at 0.2504 0.2500 0.7403; neighbours 2 Lu at 2.19 Å, 1 Ba at 2.61 Å
F ×8 at 0.1477 0.5330 0.6904; neighbours 2 Lu at 2.21–2.49 Å, 2 Ba at 2.72–2.90 Å
F ×8 at 0.2754 0.5676 0.8774; neighbours 2 Lu at 2.16–2.18 Å, 1 Ba at 2.99 Å
F ×8 at 0.0603 0.0056 0.0554; neighbours 2 Lu at 2.26 Å, 2 Ba at 2.64–2.70 Å
F ×4 at 0.4301 0.2500 0.8346; neighbours 2 Lu at 2.22 Å, 1 Ba at 2.65 Å
Volume 149.9 Å³ per formula unit, formation energy -4648 kJ/mol

---

CuN6I2
Space group P1 (No. 1), 9 atoms in the conventional cell
Cell: a = 5.229 Å, b = 6.651 Å, c = 6.850 Å, α = 118.01 °, β = 99.48 °, γ = 103.11 °
Cu ×1 at 0.8923 0.4534 0.6916; neighbours 1 N at 1.87 Å, 1 I at 2.43 Å
I ×1 at 0.0041 0.6387 0.3545; neighbours 1 N at 2.02 Å
I ×1 at 0.3446 0.5310 0.9311; neighbours 1 N at 2.07 Å, 1 Cu at 2.43 Å
N ×1 at 0.1817 0.0745 0.1934; neighbours 1 N at 1.15 Å
N ×1 at 0.6001 0.0364 0.8770; neighbours 1 N at 1.10 Å
N ×1 at 0.5240 0.3930 0.5448; neighbours 1 N at 1.21 Å, 1 Cu at 1.87 Å
N ×1 at 0.3581 0.6542 0.2725; neighbours 2 I at 2.02–2.07 Å
N ×1 at 0.3550 0.2248 0.3627; neighbours 2 N at 1.15–1.21 Å
N ×1 at 0.7402 0.9939 0.7724; neighbours 1 N at 1.10 Å
Volume 194.4 Å³ per formula unit, formation energy 670 kJ/mol

---

Ti3Cu
Space group Pm-3m (No. 221), 4 atoms in the conventional cell
Cell: a = 3.978 Å
Ti ×3 at 0.0000 0.0000 0.5000; neighbours 4 Cu at 2.81 Å, 14 Ti at 2.81–3.98 Å
Cu ×1 at 0.5000 0.5000 0.5000; neighbours 12 Ti at 2.81 Å
Volume 63.0 Å³ per formula unit, formation energy 23 kJ/mol
Same arrangement of atoms: Pu3Ga, TbTh3, Pr3Sn, Pa3Hg

---

NiSiN2
Space group P6_3/mmc (No. 194), 8 atoms in the conventional cell
Cell: a = 2.704 Å, c = 11.637 Å
Si ×2 at 0.3333 0.6667 0.2500; neighbours 6 N at 1.91 Å
Ni ×2 at 0.0000 0.0000 0.0000; neighbours 2 N at 1.81 Å
N ×4 at 0.0000 0.0000 0.8441; neighbours 1 Ni at 1.81 Å, 3 Si at 1.91 Å
Volume 36.9 Å³ per formula unit, formation energy 63 kJ/mol
Same arrangement of atoms: NiOsN2


## Crystal structure (±0.03 eV/atom)

MgLa2V2O8
Space group C2 (No. 5), 26 atoms in the conventional cell
Cell: a = 9.769 Å, b = 7.513 Å, c = 6.593 Å, β = 129.57 °
La ×4 at 0.7310 0.5184 0.6036; neighbours 8 O at 2.39–2.69 Å
Mg ×2 at 0.0000 0.2267 0.0000; neighbours 6 O at 1.98–2.30 Å
V ×4 at 0.2293 0.4877 0.8557; neighbours 4 O at 1.72–1.86 Å
O ×4 at 0.2381 0.8293 0.2992; neighbours 1 V at 1.72 Å, 2 La at 2.39–2.50 Å
O ×4 at 0.0601 0.4554 0.8767; neighbours 1 V at 1.76 Å, 1 Mg at 2.14 Å, 2 La at 2.54–2.69 Å
O ×4 at 0.4227 0.5453 0.1949; neighbours 1 V at 1.84 Å, 1 Mg at 2.30 Å, 2 La at 2.46–2.57 Å
O ×4 at 0.2543 0.1843 0.2995; neighbours 1 V at 1.86 Å, 1 Mg at 1.98 Å, 2 La at 2.49–2.57 Å
Volume 186.5 Å³ per formula unit, formation energy -3.059 eV/atom